Relaxed crystal structure (calculated, from a machine-learned potential, ±5 kJ/mol per atom)

HfCuGa
Space group P6_3mc (No. 186), 6 atoms in the conventional cell
Cell: a = 4.158 Å, c = 6.436 Å
Hf ×2 at 0.0000 0.0000 0.4899; neighbours 6 Cu at 2.71–3.10 Å, 6 Ga at 2.81–2.98 Å, 8 Hf at 3.22–4.16 Å
Ga ×2 at 0.3333 0.6667 0.7166; neighbours 4 Cu at 2.45–2.72 Å, 6 Hf at 2.81–2.98 Å
Cu ×2 at 0.3333 0.6667 0.2936; neighbours 4 Ga at 2.45–2.72 Å, 6 Hf at 2.71–3.10 Å
Volume 48.2 Å³ per formula unit, formation energy −137 kJ/mol